## Crystal structures (computed, from a machine-learned potential, ±1.2 kcal/mol per atom)

### Nb3P
Space group P4_2/n (No. 86), 32 atoms in the conventional cell, origin choice 2
Cell: a = 10.097 Å, c = 5.082 Å
Nb ×8 at 0.1637 0.6528 0.7232; neighbours 2 P at 2.56–2.59 Å, 12 Nb at 2.63–3.18 Å
Nb ×8 at 0.1057 0.2637 0.5169; neighbours 4 P at 2.54–2.64 Å, 11 Nb at 2.83–3.52 Å
Nb ×8 at 0.0597 0.5366 0.2386; neighbours 3 P at 2.53–2.87 Å, 11 Nb at 2.81–3.52 Å
P ×8 at 0.0425 0.2751 0.0213; neighbours 9 Nb at 2.53–2.87 Å
Volume 64.8 Å³ per formula unit, formation energy -68 kcal/mol

---

### Nb5P3
Space group Pnma (No. 62), 64 atoms in the conventional cell
Cell: a = 25.357 Å, b = 3.419 Å, c = 11.459 Å
Nb ×4 at 0.6012 0.2500 0.9311; neighbours 5 P at 2.46–2.63 Å, 10 Nb at 2.86–3.42 Å
Nb ×4 at 0.2602 0.2500 0.3453; neighbours 5 P at 2.53–2.74 Å, 11 Nb at 3.02–3.51 Å
Nb ×4 at 0.6239 0.2500 0.2107; neighbours 5 P at 2.57–2.97 Å, 11 Nb at 2.83–3.51 Å
Nb ×4 at 0.0007 0.7500 0.6092; neighbours 5 P at 2.55–2.84 Å, 11 Nb at 3.03–3.62 Å
Nb ×4 at 0.7745 0.7500 0.3775; neighbours 5 P at 2.43–2.60 Å, 10 Nb at 2.81–3.42 Å
Nb ×4 at 0.1516 0.7500 0.0577; neighbours 5 P at 2.46–2.55 Å, 10 Nb at 2.99–3.42 Å
Nb ×4 at 0.1772 0.7500 0.4605; neighbours 4 P at 2.49–2.69 Å, 10 Nb at 2.81–3.42 Å
Nb ×4 at 0.0459 0.7500 0.1948; neighbours 4 P at 2.48–2.67 Å, 10 Nb at 2.83–3.42 Å
Nb ×4 at 0.4650 0.2500 0.4157; neighbours 5 P at 2.55–2.87 Å, 11 Nb at 2.95–3.62 Å
Nb ×4 at 0.3635 0.7500 0.3457; neighbours 5 P at 2.49–2.80 Å, 10 Nb at 2.99–3.42 Å
P ×4 at 0.9515 0.7500 0.2509; neighbours 7 Nb at 2.46–2.64 Å
P ×4 at 0.2800 0.7500 0.5020; neighbours 8 Nb at 2.52–2.77 Å
P ×4 at 0.0728 0.7500 0.4196; neighbours 9 Nb at 2.52–2.84 Å
P ×4 at 0.3029 0.2500 0.7476; neighbours 7 Nb at 2.43–2.60 Å
P ×4 at 0.0771 0.2500 0.0516; neighbours 9 Nb at 2.50–2.97 Å
P ×4 at 0.1579 0.7500 0.6896; neighbours 8 Nb at 2.53–2.74 Å
Volume 124.2 Å³ per formula unit, formation energy -183 kcal/mol

---

### Rb2Nb2P2S11
Space group P2_1/m (No. 11), 34 atoms in the conventional cell
Cell: a = 6.674 Å, b = 7.027 Å, c = 18.288 Å, β = 98.28 °
Rb ×2 at 0.7554 0.2500 0.9962; neighbours 10 S at 3.24–3.87 Å
Rb ×2 at 0.7253 0.2500 0.5071; neighbours 10 S at 3.33–3.97 Å
Nb ×4 at 0.1989 0.9506 0.7560; neighbours 7 S at 2.34–2.73 Å, 1 Nb at 2.82 Å
P ×2 at 0.1856 0.2500 0.8952; neighbours 4 S at 1.98–2.06 Å
P ×2 at 0.2948 0.2500 0.6247; neighbours 4 S at 1.99–2.09 Å
S ×2 at 0.8855 0.7500 0.7328; neighbours 1 S at 2.00 Å, 2 Nb at 2.51 Å
S ×2 at 0.7704 0.7500 0.4852; neighbours 1 P at 1.99 Å, 4 Rb at 3.33–3.55 Å
S ×4 at 0.9925 0.5204 0.1398; neighbours 1 P at 2.05 Å, 1 Nb at 2.49 Å, 2 Rb at 3.44–3.58 Å
S ×2 at 0.5501 0.2500 0.1834; neighbours 2 Nb at 2.34 Å, 1 Rb at 3.87 Å
S ×2 at 0.7266 0.7500 0.9968; neighbours 1 P at 1.98 Å, 4 Rb at 3.24–3.52 Å
S ×2 at 0.0567 0.7500 0.6514; neighbours 1 S at 2.00 Å, 2 Nb at 2.45 Å, 1 Rb at 3.43 Å
S ×2 at 0.0349 0.2500 0.6765; neighbours 1 P at 2.09 Å, 2 Nb at 2.70 Å, 1 Rb at 3.47 Å
S ×2 at 0.5965 0.7500 0.1738; neighbours 1 P at 2.06 Å, 2 Nb at 2.73 Å, 1 Rb at 3.62 Å
S ×4 at 0.4543 0.0154 0.6645; neighbours 1 P at 2.04 Å, 1 Nb at 2.60 Å, 2 Rb at 3.70–3.97 Å
Volume 424.4 Å³ per formula unit, formation energy -360 kcal/mol

---

### RbNb2PS10
Space group Pc (No. 7), 28 atoms in the conventional cell
Cell: a = 7.031 Å, b = 7.470 Å, c = 12.932 Å, β = 107.23 °
Rb ×2 at 0.4118 0.4891 0.5419; neighbours 11 S at 3.35–4.06 Å
Nb ×2 at 0.8612 0.9377 0.3153; neighbours 8 S at 2.46–2.63 Å, 1 Nb at 2.87 Å
Nb ×2 at 0.8681 0.0611 0.5263; neighbours 8 S at 2.47–2.64 Å, 1 Nb at 2.87 Å
P ×2 at 0.0185 0.5971 0.1993; neighbours 4 S at 1.97–2.09 Å
S ×2 at 0.2253 0.5883 0.7482; neighbours 1 P at 1.97 Å, 2 Rb at 3.38–3.68 Å
S ×2 at 0.8770 0.4094 0.5357; neighbours 1 P at 2.06 Å, 1 Nb at 2.60 Å, 2 Rb at 3.35–3.78 Å
S ×2 at 0.6014 0.1276 0.9026; neighbours 1 S at 2.03 Å, 2 Nb at 2.46–2.51 Å, 1 Rb at 3.83 Å
S ×2 at 0.6026 0.8681 0.8574; neighbours 1 S at 2.03 Å, 2 Nb at 2.47–2.51 Å, 1 Rb at 4.06 Å
S ×2 at 0.1210 0.1406 0.9912; neighbours 1 S at 2.04 Å, 2 Nb at 2.47–2.53 Å, 1 Rb at 3.39 Å
S ×2 at 0.1368 0.8867 0.9362; neighbours 1 S at 2.04 Å, 2 Nb at 2.48–2.53 Å, 1 Rb at 3.45 Å
S ×2 at 0.7998 0.1632 0.1602; neighbours 1 S at 2.05 Å, 2 Nb at 2.56 Å, 1 Rb at 3.75 Å
S ×2 at 0.6066 0.9500 0.1297; neighbours 1 S at 2.05 Å, 2 Nb at 2.54–2.57 Å, 1 Rb at 3.61 Å
S ×2 at 0.8187 0.5989 0.2865; neighbours 1 P at 2.04 Å, 1 Nb at 2.56 Å, 1 Rb at 3.64 Å
S ×2 at 0.1254 0.8591 0.2147; neighbours 1 P at 2.09 Å, 2 Nb at 2.63 Å
Volume 324.4 Å³ per formula unit, formation energy -274 kcal/mol

---

### NbRhP
Space group Pnma (No. 62), 12 atoms in the conventional cell
Cell: a = 6.269 Å, b = 3.740 Å, c = 7.157 Å
Nb ×4 at 0.0307 0.2500 0.8310; neighbours 5 P at 2.56–2.71 Å, 6 Rh at 2.86–2.92 Å, 6 Nb at 3.08–3.74 Å
P ×4 at 0.7624 0.2500 0.3751; neighbours 4 Rh at 2.35–2.45 Å, 5 Nb at 2.56–2.71 Å
Rh ×4 at 0.1465 0.2500 0.4376; neighbours 4 P at 2.35–2.45 Å, 2 Rh at 2.77 Å, 6 Nb at 2.86–2.92 Å
Volume 42.0 Å³ per formula unit, formation energy -68 kcal/mol

---

### NbRuP
Space group Pnma (No. 62), 12 atoms in the conventional cell
Cell: a = 6.313 Å, b = 3.709 Å, c = 7.143 Å
Nb ×4 at 0.0243 0.2500 0.3278; neighbours 5 P at 2.62–2.69 Å, 6 Ru at 2.86–2.92 Å, 6 Nb at 3.10–3.71 Å
P ×4 at 0.2688 0.2500 0.6246; neighbours 4 Ru at 2.35–2.42 Å, 5 Nb at 2.62–2.69 Å
Ru ×4 at 0.1452 0.2500 0.9378; neighbours 4 P at 2.35–2.42 Å, 2 Ru at 2.76 Å, 6 Nb at 2.86–2.92 Å
Volume 41.8 Å³ per formula unit, formation energy -63 kcal/mol